Crystal structure (calculated, from a machine-learned potential, ±0.05 eV per atom)

CaMnFeGe2
Space group I-4m2 (No. 119), 10 atoms in the conventional cell
Cell: a = 3.959 Å, c = 10.898 Å
Ca ×2; neighbours 8 Ge at 3.09 Å, 4 Fe at 3.37 Å, 4 Mn at 3.37 Å, 4 Ca at 3.96 Å
Mn ×2; neighbours 4 Ge at 2.44 Å, 4 Fe at 2.80 Å, 4 Ca at 3.37 Å
Fe ×2; neighbours 4 Ge at 2.44 Å, 4 Mn at 2.80 Å, 4 Ca at 3.37 Å
Ge ×4; neighbours 2 Fe at 2.44 Å, 2 Mn at 2.44 Å, 1 Ge at 2.60 Å, 4 Ca at 3.09 Å
Volume 85.4 Å³ per formula unit, formation energy −1.80 eV per formula unit
Same arrangement of atoms: UCrCuSi2

* * *

Polymorphs of Na3CaGeP3O12 (±7 meV/atom)

a) Cc, 246.4 Å³ per formula unit, relative energy 48 meV/atom; a = 15.032 Å, b = 9.055 Å, c = 8.992 Å, β = 126.4 °
   Na: 6 to 8 O at 2.27–2.77 Å
   Ca: 6 O at 2.16–2.41 Å
   Ge: 5 O at 1.77–1.95 Å
   P: 4 O at 1.48–1.62 Å
   O: 1 P at 1.48–1.62 Å, 0 to 4 Na at 2.27–2.77 Å, 0 to 1 Ca at 2.16–2.41 Å, 0 to 1 Ge at 1.77–1.95 Å
b) Cc, 234.0 Å³ per formula unit, relative energy 0 meV/atom; a = 14.617 Å, b = 8.844 Å, c = 21.731 Å, β = 91.3 °
   Na: 6 to 8 O at 2.17–3.03 Å
   Ca: 7 to 8 O at 2.22–3.12 Å
   Ge: 5 to 6 O at 1.77–1.97 Å
   P: 4 O at 1.48–1.62 Å
   O: 1 P at 1.48–1.62 Å, 0 to 3 Na at 2.17–3.03 Å, 0 to 1 Ca at 2.22–3.12 Å, 0 to 1 Ge at 1.77–1.97 Å

* * *

CaA2Ge2, A = Mn, Co, Cu and Zn, space group I4/mmm (No. 139) (±5 kJ/mol per atom)

| compound | a (Å) | c (Å) | volume per formula unit (Å³) | A–Ge distance (Å) | formation energy from the elements (kJ/mol) |
| --- | --- | --- | --- | --- | --- |
| CaMn2Ge2 | 4.122 | 10.921 | 92.8 | 2.53 | -199 |
| CaCo2Ge2 | 3.967 | 10.278 | 80.9 | 2.34 | -236 |
| CaCu2Ge2 | 4.110 | 10.189 | 86.1 | 2.44 | -188 |
| CaZn2Ge2 | 4.252 | 10.646 | 96.2 | 2.55 | -164 |

* * *

Polymorphs of Ca2GeO4 (±7 meV/atom)

A) P-3m1, 95.9 Å³ per formula unit, energy above the lowest 186 meV/atom
   Ca: 10 O at 2.08–2.89 Å
   Ca: 6 O at 2.20 Å
   Ca: 6 O at 2.65 Å
   Ge: 4 O at 1.69–1.75 Å
   O: 1 Ge at 1.69 Å, 1 Ca at 2.08 Å
   O: 1 Ge at 1.75 Å, 5 Ca at 2.20–2.89 Å
B) I4/mmm, 80.5 Å³ per formula unit, energy above the lowest 108 meV/atom
   Ca: 9 O at 2.26–2.63 Å
   Ge: 6 O at 1.85–1.88 Å
   O: 1 Ge at 1.88 Å, 5 Ca at 2.26–2.63 Å
   O: 2 Ge at 1.85 Å, 4 Ca at 2.52 Å
C) Pnma, 100.3 Å³ per formula unit, energy above the lowest 0 meV/atom
   Ca: 6 O at 2.29–2.45 Å
   Ca: 6 O at 2.32–2.40 Å
   Ge: 4 O at 1.74–1.78 Å
   O: 1 Ge at 1.78 Å, 3 Ca at 2.29–2.32 Å
   O: 1 Ge at 1.76 Å, 3 Ca at 2.36–2.45 Å
   O: 1 Ge at 1.74 Å, 3 Ca at 2.35–2.43 Å

* * *

CaMGe2O6, M = V, Mn, Fe, Co, Ni, Cu and Zn, space group C2/c (No. 15) (±0.03 eV/atom)

compound   a (Å)   b (Å)  c (Å)  β (°)  volume per formula unit (Å³)  formation energy (eV/atom)
CaVGe2O6   10.204  8.991  5.394  104.2  120.0                         -2.401
CaMnGe2O6  10.230  9.084  5.438  104.1  122.5                         -2.402
CaFeGe2O6  10.144  8.995  5.408  104.0  119.7                         -2.260
CaCoGe2O6  10.121  8.928  5.411  104.9  118.1                         -2.225
CaNiGe2O6  10.063  8.886  5.389  105.3  116.2                         -2.221
CaCuGe2O6  10.197  9.049  5.353  107.2  118.0                         -2.093
CaZnGe2O6  10.118  8.942  5.413  105.2  118.2                         -2.323

* * *

Ca3G2Ge3O12, G = Sc, Ti, Cr, Fe, Co and Cu, space group Ia-3d (No. 230) (±3 kJ/mol per atom)

Ca3Sc2Ge3O12: a 12.465 Å; volume per formula unit 242.1 Å³; formation energy -5953 kJ/mol. Ca3Ti2Ge3O12: a 12.379 Å; volume per formula unit 237.1 Å³; formation energy -5529 kJ/mol. Ca3Cr2Ge3O12: a 12.224 Å; volume per formula unit 228.3 Å³; formation energy -5142 kJ/mol. Ca3Fe2Ge3O12: a 12.279 Å; volume per formula unit 231.4 Å³; formation energy -4815 kJ/mol. Ca3Co2Ge3O12: a 12.075 Å; volume per formula unit 220.1 Å³; formation energy -4499 kJ/mol. Ca3Cu2Ge3O12: a 12.191 Å; volume per formula unit 226.5 Å³; formation energy -4083 kJ/mol.

* * *

Crystal structures (±1.2 kcal/mol per atom)

Na3CaGeP3O12
Space group Cc (No. 9), 80 atoms in the conventional cell
Cell: a = 15.032 Å, b = 9.055 Å, c = 8.992 Å, β = 126.38 °
Na ×4 at 0.7488 0.2236 0.0060; neighbours 6 O at 2.29–2.69 Å
Na ×4 at 0.9929 0.6187 0.7676; neighbours 6 O at 2.27–2.47 Å
Na ×4 at 0.7041 0.4578 0.2849; neighbours 8 O at 2.39–2.77 Å
Ca ×4 at 0.6105 0.2303 0.5840; neighbours 6 O at 2.16–2.41 Å
Ge ×4 at 0.9014 0.8003 0.9653; neighbours 5 O at 1.77–1.95 Å
P ×4 at 0.5021 0.4506 0.7910; neighbours 4 O at 1.48–1.58 Å
P ×4 at 0.8543 0.3967 0.7168; neighbours 4 O at 1.50–1.62 Å
P ×4 at 0.1404 0.3581 0.7489; neighbours 4 O at 1.48–1.59 Å
O ×4 at 0.1343 0.5229 0.7717; neighbours 1 P at 1.52 Å, 2 Na at 2.28–2.53 Å, 1 Ca at 2.41 Å
O ×4 at 0.8051 0.5497 0.6460; neighbours 1 P at 1.52 Å, 4 Na at 2.29–2.77 Å
O ×4 at 0.9319 0.0438 0.6077; neighbours 1 P at 1.57 Å, 1 Ge at 1.77 Å
O ×4 at 0.5575 0.5373 0.9641; neighbours 1 P at 1.48 Å, 1 Ca at 2.28 Å, 1 Na at 2.48 Å
O ×4 at 0.7894 0.3049 0.7634; neighbours 1 P at 1.52 Å, 1 Ca at 2.27 Å, 2 Na at 2.57–2.69 Å
O ×4 at 0.2469 0.3284 0.7575; neighbours 1 P at 1.58 Å, 1 Ge at 1.95 Å, 2 Na at 2.33–2.72 Å
O ×4 at 0.8568 0.3349 0.5504; neighbours 1 P at 1.62 Å, 1 Ge at 1.77 Å, 1 Na at 2.39 Å
O ×4 at 0.1468 0.2578 0.8853; neighbours 1 P at 1.48 Å, 1 Ca at 2.16 Å, 1 Na at 2.51 Å
O ×4 at 0.9731 0.4083 0.8820; neighbours 1 P at 1.50 Å, 1 Ca at 2.17 Å, 1 Na at 2.27 Å
O ×4 at 0.0372 0.3002 0.5535; neighbours 1 P at 1.59 Å, 1 Ge at 1.92 Å, 1 Na at 2.36 Å
O ×4 at 0.5768 0.3478 0.7779; neighbours 1 P at 1.52 Å, 1 Ca at 2.34 Å, 3 Na at 2.40–2.57 Å
O ×4 at 0.9103 0.8520 0.7760; neighbours 1 P at 1.58 Å, 1 Ge at 1.85 Å, 2 Na at 2.29–2.47 Å
Volume 246.4 Å³ per formula unit, formation energy -1164 kcal/mol

CeSb
Space group Fm-3m (No. 225), 8 atoms in the conventional cell
Cell: a = 6.388 Å
Ce ×4 at 0.0000 0.5000 0.5000; neighbours 6 Sb at 3.19 Å, 12 Ce at 4.52 Å
Sb ×4 at 0.5000 0.0000 0.0000; neighbours 6 Ce at 3.19 Å
Volume 65.2 Å³ per formula unit, formation energy -64 kcal/mol

VIr
Space group P4/mmm (No. 123), 2 atoms in the conventional cell
Cell: a = 2.734 Å, c = 3.650 Å
V ×1 at 0.0000 0.0000 0.5000; neighbours 8 Ir at 2.66 Å, 6 V at 2.73–3.65 Å
Ir ×1 at 0.5000 0.5000 0.0000; neighbours 8 V at 2.66 Å, 4 Ir at 2.73 Å
Volume 27.3 Å³ per formula unit, formation energy -24 kcal/mol

Na
Space group C2/m (No. 12), 6 atoms in the conventional cell
Cell: a = 6.464 Å, b = 3.741 Å, c = 9.440 Å, β = 103.40 °
Na ×2 at 0.0000 0.0000 0.0000; neighbours 12 Na at 3.73–3.75 Å
Na ×4 at 0.7237 0.5000 0.6668; neighbours 12 Na at 3.73–3.75 Å
Volume 37.0 Å³ per formula unit, formation energy 0 kcal/mol

YRe2SiC
Space group Cmcm (No. 63), 20 atoms in the conventional cell
Cell: a = 3.886 Å, b = 10.866 Å, c = 7.268 Å
Y ×4 at 0.5000 0.4581 0.7500; neighbours 4 C at 2.70 Å, 3 Si at 3.02–3.10 Å, 10 Re at 3.31–3.38 Å, 4 Y at 3.75–3.89 Å
Re ×8 at 0.5000 0.1737 0.5610; neighbours 1 C at 1.94 Å, 3 Si at 2.46 Å, 3 Re at 2.70–2.75 Å, 5 Y at 3.31–3.38 Å
Si ×4 at 0.0000 0.2362 0.7500; neighbours 6 Re at 2.46 Å, 3 Y at 3.02–3.10 Å
C ×4 at 0.0000 0.5000 0.5000; neighbours 2 Re at 1.94 Å, 4 Y at 2.70 Å
Volume 76.7 Å³ per formula unit, formation energy -54 kcal/mol

La7SmCrFe7O24
Space group P1 (No. 1), 40 atoms in the conventional cell
Cell: a = 7.794 Å, b = 7.815 Å, c = 7.826 Å, α = 89.41 °, β = 89.98 °, γ = 89.99 °
La ×1 at 0.7498 0.7638 0.2739; neighbours 12 O at 2.39–3.33 Å
La ×1 at 0.7501 0.7712 0.7656; neighbours 12 O at 2.41–3.30 Å
La ×1 at 0.7491 0.2757 0.2649; neighbours 11 O at 2.40–3.41 Å
La ×1 at 0.7497 0.2647 0.7700; neighbours 12 O at 2.40–3.30 Å
La ×1 at 0.2508 0.7296 0.7333; neighbours 12 O at 2.39–3.31 Å
La ×1 at 0.2497 0.2253 0.2359; neighbours 12 O at 2.42–3.33 Å
La ×1 at 0.2503 0.2354 0.7288; neighbours 12 O at 2.38–3.30 Å
Sm ×1 at 0.2506 0.7306 0.2192; neighbours 10 O at 2.34–3.23 Å
Cr ×1 at 0.4987 0.5024 0.4986; neighbours 6 O at 1.97–1.99 Å
Fe ×1 at 0.0008 0.9990 0.4993; neighbours 6 O at 1.99–2.02 Å
Fe ×1 at 0.0008 0.9983 0.0014; neighbours 6 O at 1.99–2.01 Å
Fe ×1 at 0.0018 0.5022 0.4984; neighbours 6 O at 1.98–2.03 Å
Fe ×1 at 0.0010 0.4997 0.0002; neighbours 6 O at 1.99–2.01 Å
Fe ×1 at 0.4991 0.9991 0.4992; neighbours 6 O at 1.99–2.02 Å
Fe ×1 at 0.4993 0.9984 0.0013; neighbours 6 O at 1.99–2.01 Å
Fe ×1 at 0.4991 0.4997 0.0001; neighbours 6 O at 1.99–2.03 Å
O ×1 at 0.7495 0.0299 0.4514; neighbours 2 Fe at 2.00 Å, 4 La at 2.40–3.17 Å
O ×1 at 0.7499 0.9545 0.0325; neighbours 2 Fe at 2.00 Å, 4 La at 2.39–3.16 Å
O ×1 at 0.7475 0.4573 0.5283; neighbours 1 Cr at 1.98 Å, 1 Fe at 2.03 Å, 4 La at 2.40–3.10 Å
O ×1 at 0.7497 0.5280 0.9574; neighbours 2 Fe at 1.99 Å, 4 La at 2.41–3.10 Å
O ×1 at 0.2503 0.9758 0.5491; neighbours 2 Fe at 1.99 Å, 3 La at 2.39–3.12 Å, 1 Sm at 3.23 Å
O ×1 at 0.2502 0.0449 0.9686; neighbours 2 Fe at 1.99 Å, 3 La at 2.38–3.09 Å, 1 Sm at 3.13 Å
O ×1 at 0.2523 0.5542 0.4626; neighbours 1 Cr at 1.98 Å, 1 Fe at 2.01 Å, 1 Sm at 2.34 Å, 3 La at 2.54–3.23 Å
O ×1 at 0.2504 0.4724 0.0478; neighbours 2 Fe at 1.99 Å, 3 La at 2.42–3.16 Å, 1 Sm at 2.43 Å
O ×1 at 0.9596 0.7507 0.5393; neighbours 2 Fe at 1.99 Å, 3 La at 2.42–2.74 Å
O ×1 at 0.0435 0.7489 0.9658; neighbours 2 Fe at 1.99 Å, 3 La at 2.44–3.33 Å, 1 Sm at 2.56 Å
O ×1 at 0.0380 0.2509 0.4630; neighbours 2 Fe at 2.01 Å, 4 La at 2.43–3.29 Å
O ×1 at 0.9621 0.2492 0.0382; neighbours 2 Fe at 2.00 Å, 4 La at 2.44–3.30 Å
O ×1 at 0.5410 0.7487 0.5389; neighbours 1 Cr at 1.98 Å, 1 Fe at 2.01 Å, 3 La at 2.42–2.73 Å
O ×1 at 0.4569 0.7488 0.9669; neighbours 2 Fe at 1.99 Å, 3 La at 2.44–3.32 Å, 1 Sm at 2.55 Å
O ×1 at 0.4605 0.2530 0.4627; neighbours 1 Cr at 1.99 Å, 1 Fe at 2.02 Å, 4 La at 2.43–3.30 Å
O ×1 at 0.5377 0.2494 0.0370; neighbours 2 Fe at 2.00 Å, 4 La at 2.44–3.29 Å
O ×1 at 0.0483 0.9550 0.2509; neighbours 2 Fe at 2.01 Å, 1 Sm at 2.37 Å, 2 La at 2.63–2.77 Å
O ×1 at 0.9583 0.0353 0.7507; neighbours 2 Fe at 2.01 Å, 4 La at 2.43–3.31 Å
O ×1 at 0.9630 0.5388 0.2501; neighbours 2 Fe at 1.98–2.00 Å, 3 La at 2.43–3.32 Å, 1 Sm at 2.71 Å
O ×1 at 0.0403 0.4645 0.7487; neighbours 2 Fe at 2.00 Å, 4 La at 2.43–3.30 Å
O ×1 at 0.4519 0.9561 0.2511; neighbours 2 Fe at 2.01 Å, 1 Sm at 2.37 Å, 3 La at 2.63–3.41 Å
O ×1 at 0.5415 0.0344 0.7503; neighbours 2 Fe at 2.01 Å, 4 La at 2.43–3.29 Å
O ×1 at 0.5377 0.5388 0.2518; neighbours 1 Cr at 1.97 Å, 1 Fe at 2.02 Å, 3 La at 2.42–3.33 Å, 1 Sm at 2.70 Å
O ×1 at 0.4591 0.4651 0.7470; neighbours 1 Cr at 1.99 Å, 1 Fe at 2.03 Å, 4 La at 2.43–3.30 Å
Volume 476.6 Å³ per formula unit, formation energy -2653 kcal/mol

* * *

Polymorphs of CaCuGe2O6 (±6 kJ/mol)

A) P2_1/c, 115.9 Å³ per formula unit, relative energy 0.0 kJ/mol; a = 10.079 Å, b = 9.163 Å, c = 5.180 Å, β = 104.2 °
   Ca: 8 O at 2.33–2.98 Å
   Cu: 6 O at 1.93–2.46 Å
   Ge: 4 to 5 O at 1.70–2.03 Å
   O: 1 to 2 Ge at 1.70–2.03 Å, 1 to 2 Ca at 2.33–2.98 Å, 0 to 2 Cu at 1.93–2.46 Å
B) C2/c, 118.0 Å³ per formula unit, relative energy 8.1 kJ/mol; a = 10.197 Å, b = 9.049 Å, c = 5.353 Å, β = 107.2 °
   Ca: 8 O at 2.33–2.68 Å
   Cu: 6 O at 1.95–2.24 Å
   Ge: 4 O at 1.71–1.80 Å
   O: 1 to 2 Ge at 1.71–1.80 Å, 1 to 2 Ca at 2.33–2.68 Å, 0 to 2 Cu at 1.95–2.24 Å